Relaxed crystal structures (computed, ±5 kJ/mol per atom)

Na2ZnTi3P4S2O24
Space group P1 (No. 1), 108 atoms in the conventional cell
Cell: a = 8.481 Å, b = 8.485 Å, c = 21.687 Å, α = 89.87 °, β = 89.94 °, γ = 60.04 °
Na: neighbours 6 O at 2.31–2.61 Å
Ti: neighbours 6 O at 1.82–2.12 Å
Zn: neighbours 6 O at 1.96–2.24 Å
P: neighbours 4 O at 1.48–1.57 Å
S: neighbours 4 O at 1.43–1.51 Å
O: neighbours 0 to 1 S at 1.43–1.51 Å, 0 to 1 Ti at 1.82–2.12 Å, 0 to 1 P at 1.48–1.57 Å, 0 to 1 Zn at 1.96–2.24 Å, 0 to 1 Na at 2.31–2.61 Å
Volume 450.7 Å³ per formula unit, formation energy -8661 kJ/mol

CaLaGaO4
Space group I4mm (No. 107), 14 atoms in the conventional cell
Cell: a = 3.777 Å, c = 12.383 Å
Ca ×2 at 0.0000 0.0000 0.3587
La ×2 at 0.5000 0.5000 0.1431
Ga ×2 at 0.5000 0.5000 0.4881
O ×4 at 0.5000 0.0000 0.0025
O ×2 at 0.0000 0.0000 0.1734
O ×2 at 0.5000 0.5000 0.3316
Volume 88.3 Å³ per formula unit, formation energy -2098 kJ/mol

LiNS2O4F2
Space group P6_3/m (No. 176), 60 atoms in the conventional cell
Cell: a = 8.369 Å, c = 12.640 Å
Li ×4 at 0.3333 0.6667 0.5218
Li ×2 at 0.6667 0.3333 0.2500
S ×12 at 0.6391 0.6702 0.3582
N ×6 at 0.8674 0.6013 0.7500
O ×12 at 0.4368 0.2737 0.5594
O ×12 at 0.3933 0.5149 0.8603
F ×12 at 0.0601 0.8507 0.8719
Volume 127.8 Å³ per formula unit, formation energy -1431 kJ/mol

MgWTe3O12
Space group P1 (No. 1), 17 atoms in the conventional cell
Cell: a = 5.138 Å, b = 5.358 Å, c = 7.704 Å, α = 94.82 °, β = 90.27 °, γ = 90.34 °
Mg ×1 at 0.0068 0.5935 0.7161
Te ×1 at 0.9985 0.9975 0.4638
Te ×1 at 0.5119 0.5136 0.0021
Te ×1 at 0.4992 0.4846 0.4689
W ×1 at 0.9955 0.0230 0.0033
O ×1 at 0.2599 0.8078 0.5643
O ×1 at 0.1401 0.0000 0.2458
O ×1 at 0.2943 0.2115 0.9582
O ×1 at 0.1294 0.2930 0.5712
O ×1 at 0.7954 0.2920 0.0722
O ×1 at 0.3860 0.5128 0.2355
O ×1 at 0.6513 0.4813 0.7808
O ×1 at 0.2167 0.6944 0.9366
O ×1 at 0.8236 0.6773 0.4640
O ×1 at 0.7298 0.7899 0.0778
O ×1 at 0.8913 0.9686 0.7837
O ×1 at 0.6764 0.1415 0.4186
Volume 211.3 Å³ per formula unit, formation energy -2403 kJ/mol

IrN
Space group R3m (No. 160), 6 atoms in the conventional cell
Cell: a = 2.825 Å, c = 9.777 Å
Ir ×3 at 0.0000 0.0000 0.1056
N ×3 at 0.6667 0.3333 0.2277
Volume 22.5 Å³ per formula unit, formation energy 183 kJ/mol

Ag7AsSe6
Space group P2_13 (No. 198), 56 atoms in the conventional cell
Cell: a = 10.759 Å
Ag ×12 at 0.2263 0.9275 0.8948
Ag ×12 at 0.0129 0.7795 0.9848
Ag ×4 at 0.3439 0.8439 0.6561
As ×4 at 0.7500 0.2500 0.2500
Se ×4 at 0.8755 0.3755 0.1245
Se ×12 at 0.3606 0.8789 0.1179
Se ×4 at 0.2097 0.7097 0.7903
Se ×4 at 0.4794 0.9794 0.5206
Volume 311.3 Å³ per formula unit, formation energy -192 kJ/mol

Cd3U7O20
Space group C2/m (No. 12), 60 atoms in the conventional cell
Cell: a = 6.543 Å, b = 18.956 Å, c = 6.467 Å, β = 109.73 °
U ×4 at 0.5000 0.3995 0.0000
U ×4 at 0.0000 0.3991 0.5000
U ×2 at 0.5000 0.5000 0.5000
U ×4 at 0.5000 0.1991 0.0000
Cd ×2 at 0.0000 0.5000 0.0000
Cd ×4 at 0.0000 0.2026 0.5000
O ×8 at 0.8693 0.4020 0.1271
O ×4 at 0.3967 0.5000 0.1368
O ×8 at 0.3745 0.3994 0.6305
O ×4 at 0.8598 0.5000 0.6012
O ×8 at 0.8626 0.1977 0.0959
O ×8 at 0.3923 0.1974 0.6492
Volume 377.5 Å³ per formula unit, formation energy -9073 kJ/mol

NaMg6Nb
Space group P4/mmm (No. 123), 8 atoms in the conventional cell
Cell: a = 6.267 Å, c = 4.507 Å
Na ×1 at 0.0000 0.0000 0.5000
Mg ×2 at 0.5000 0.0000 0.5000
Mg ×4 at 0.2674 0.2674 0.0000
Nb ×1 at 0.5000 0.5000 0.5000
Volume 177.0 Å³ per formula unit, formation energy 139 kJ/mol